Crystal structures of Tl3Nb6SBr17 (calculated, from a machine-learned potential, ±7 meV/atom)

a) P-1, 729.2 Å³ per formula unit, energy above the lowest 0 meV/atom; a = 9.754 Å, b = 12.068 Å, c = 12.541 Å, α = 97.7 °, β = 91.7 °, γ = 93.8 °
   Nb: 5 to 6 Br at 2.51–2.85 Å, 1 to 2 Nb at 2.87–2.89 Å, 0 to 1 S at 2.39–2.45 Å
   Tl: 6 to 9 Br at 3.03–3.81 Å
   S: 4 Nb at 2.39–2.45 Å
   Br: 1 to 3 Nb at 2.51–2.85 Å, 1 to 2 Tl at 3.03–3.81 Å
b) C2/c, 808.2 Å³ per formula unit, energy above the lowest 145 meV/atom; a = 15.012 Å, b = 23.375 Å, c = 9.424 Å, β = 102.1 °
   Nb: 0 to 1 Nb at 2.30 Å, 4 to 5 Br at 2.51–3.51 Å, 0 to 1 S at 2.28 Å
   Tl: 6 to 7 Br at 3.12–3.77 Å
   S: 2 Nb at 2.28 Å
   Br: 1 to 3 Nb at 2.51–3.51 Å, 0 to 3 Tl at 3.12–3.77 Å

---

Crystal structures of Tl3PbBr5

a) P2_12_12_1, 285.8 Å³ per formula unit, relative energy 0 meV/atom
   Tl: 7 to 8 Br at 3.17–3.62 Å
   Pb: 7 Br at 2.89–3.27 Å
   Br: 1 to 2 Pb at 2.89–3.27 Å, 4 to 5 Tl at 3.17–3.62 Å

b) P4_1, 285.4 Å³ per formula unit, relative energy 7 meV/atom
   Tl: 7 Br at 3.12–3.68 Å
   Pb: 7 Br at 2.88–3.37 Å
   Br: 0 to 2 Pb at 2.88–3.37 Å, 3 to 5 Tl at 3.12–3.68 Å

---

Crystal structures of Tl3PbCl5 (±1.4 kcal/mol)

1) P2_12_12_1, 255.6 Å³ per formula unit, energy above the lowest 0.0 kcal/mol; a = 8.160 Å, b = 8.563 Å, c = 14.631 Å
   Tl: 7 to 8 Cl at 3.04–3.53 Å
   Pb: 7 Cl at 2.74–3.13 Å
   Cl: 1 to 2 Pb at 2.74–3.13 Å, 4 to 5 Tl at 3.04–3.53 Å

2) P4_1, 255.0 Å³ per formula unit, energy above the lowest 1.1 kcal/mol; a = 8.359 Å, c = 14.599 Å
   Tl: 7 Cl at 2.99–3.52 Å
   Pb: 8 Cl at 2.75–3.39 Å
   Cl: 1 to 2 Pb at 2.75–3.39 Å, 3 to 5 Tl at 2.99–3.52 Å

---

Crystal structures of Tl3S (±7 meV/atom)

A) I4/mmm, 103.0 Å³ per formula unit, energy above the lowest 65 meV/atom
   Tl: 4 S at 3.36 Å
   Tl: 4 S at 3.23 Å
   S: 12 Tl at 3.23–3.36 Å

B) P-1, 108.1 Å³ per formula unit, energy above the lowest 0 meV/atom
   Tl: 2 S at 2.88–2.96 Å
   Tl: 3 S at 2.87–3.51 Å
   Tl: 2 S at 2.89–3.11 Å
   S: 7 Tl at 2.87–3.51 Å

---

Crystal structures of Tl3ScF6 (±1.5 kcal/mol)

A) Fm-3m, 194.0 Å³ per formula unit, energy above the lowest 8.4 kcal/mol; a = 9.190 Å
   Sc (0.500, 0.000, 0.000): 6 F at 2.00 Å
   Tl (0.250, 0.250, 0.750): no near neighbours
   Tl (0.000, 0.000, 0.000): 6 F at 2.59 Å
   F (0.218, 0.000, 0.500): 1 Sc at 2.00 Å, 1 Tl at 2.59 Å
B) P4/mnc, 187.9 Å³ per formula unit, energy above the lowest 0.0 kcal/mol; a = 6.335 Å, c = 9.365 Å
   Sc (0.000, 0.000, 0.000): 6 F at 2.01 Å
   Tl (0.000, 0.500, 0.250): 4 F at 2.81 Å
   Tl (0.000, 0.000, 0.500): 6 F at 2.67–2.70 Å
   F (0.128, 0.291, 0.000): 1 Sc at 2.01 Å, 3 Tl at 2.70–2.81 Å
   F (0.000, 0.000, 0.215): 1 Sc at 2.02 Å, 1 Tl at 2.67 Å

---

Crystal structures of Tl3V24S32 (±40 kJ/mol)

a) P1, 999.2 Å³ per formula unit, energy above the lowest 59.7 kJ/mol; a = 8.578 Å, b = 9.275 Å, c = 13.240 Å, α = 98.0 °, β = 106.2 °, γ = 91.7 °
   Tl: 8 S at 2.63–3.58 Å, 0 to 1 V at 2.72 Å
   V: 5 to 6 S at 2.25–3.21 Å, 0 to 2 V at 2.48–2.87 Å, 0 to 1 Tl at 2.72 Å
   S: 3 to 6 V at 2.25–3.21 Å, 0 to 2 Tl at 2.63–3.58 Å

b) P1, 1003.4 Å³ per formula unit, energy above the lowest 0.0 kJ/mol; a = 8.572 Å, b = 9.293 Å, c = 13.212 Å, α = 97.9 °, β = 105.2 °, γ = 91.8 °
   Tl: 7 to 8 S at 2.69–3.60 Å, 0 to 1 V at 2.77–2.80 Å
   V: 5 to 6 S at 2.24–2.87 Å, 0 to 4 V at 2.47–2.86 Å, 0 to 1 Tl at 2.77–2.80 Å
   S: 3 to 6 V at 2.24–2.87 Å, 0 to 1 Tl at 2.69–3.60 Å

c) P1, 987.8 Å³ per formula unit, energy above the lowest 266.4 kJ/mol; a = 9.036 Å, b = 9.284 Å, c = 12.005 Å, α = 93.4 °, β = 97.2 °, γ = 97.4 °
   Tl: 9 S at 2.80–3.49 Å
   V: 5 to 7 S at 2.30–3.10 Å, 0 to 2 V at 2.52–2.87 Å
   S: 4 to 6 V at 2.30–3.10 Å, 0 to 2 Tl at 2.80–3.49 Å